## Relaxed crystal structures (computed, machine-learned potential, ±0.05 eV/atom)

Ba3SrZn2W2O12
Space group R3m (No. 160), 60 atoms in the conventional cell
Cell: a = 5.690 Å, c = 27.857 Å
Ba ×3 at 0.3333 0.6667 0.7916; neighbours 12 O at 2.85–2.88 Å
Ba ×3 at 0.0000 0.0000 0.8751; neighbours 12 O at 2.83 Å
Ba ×3 at 0.6667 0.3333 0.7081; neighbours 12 O at 2.85 Å
Sr ×3 at 0.6667 0.3333 0.9583; neighbours 12 O at 2.81–2.85 Å
Zn ×3 at 0.3333 0.6667 0.9169; neighbours 6 O at 2.09 Å
Zn ×3 at 0.0000 0.0000 0.7497; neighbours 6 O at 2.11 Å
W ×3 at 0.0000 0.0000 0.9992; neighbours 6 O at 1.91 Å
W ×3 at 0.6667 0.3333 0.8341; neighbours 6 O at 1.91 Å
O ×9 at 0.1590 0.3180 0.9598; neighbours 1 W at 1.91 Å, 1 Zn at 2.09 Å, 2 Ba at 2.83–2.85 Å, 2 Sr at 2.85 Å
O ×9 at 0.8254 0.6509 0.7941; neighbours 1 W at 1.92 Å, 1 Zn at 2.12 Å, 4 Ba at 2.84–2.86 Å
O ×9 at 0.9824 0.4912 0.8741; neighbours 1 W at 1.91 Å, 1 Zn at 2.10 Å, 1 Sr at 2.81 Å, 3 Ba at 2.85–2.88 Å
O ×9 at 0.6532 0.8266 0.7054; neighbours 1 W at 1.92 Å, 1 Zn at 2.11 Å, 1 Sr at 2.82 Å, 3 Ba at 2.85–2.87 Å
Volume 260.3 Å³ per formula unit, formation energy -2.752 eV/atom
Same arrangement of atoms: Ba3SrMg2Te2O12

---

NaCa4Ti4TaO15
Space group P1 (No. 1), 100 atoms in the conventional cell
Cell: a = 5.369 Å, b = 5.453 Å, c = 38.323 Å, α = 89.81 °, β = 89.96 °, γ = 89.92 °
Na: neighbours 9 O at 2.30–2.96 Å
Ca: neighbours 10 O at 2.30–3.14 Å
Ta: neighbours 6 O at 1.91–2.05 Å
Ti: neighbours 6 O at 1.81–2.09 Å
O: neighbours 1 to 2 Ti at 1.81–2.09 Å, 2 to 4 Ca at 2.30–3.14 Å, 0 to 1 Ta at 1.91–2.05 Å, 0 to 2 Na at 2.30–2.96 Å
Volume 280.5 Å³ per formula unit, formation energy -3.338 eV/atom

---

Hf3Ni3Sb4
Space group I-43d (No. 220), 40 atoms in the conventional cell
Cell: a = 9.003 Å
Hf ×12 at 0.0000 0.2500 0.3750; neighbours 4 Ni at 2.76 Å, 8 Sb at 3.11–3.12 Å, 8 Hf at 4.21 Å
Ni ×12 at 0.5000 0.7500 0.3750; neighbours 4 Sb at 2.51 Å, 4 Hf at 2.76 Å
Sb ×16 at 0.0824 0.0824 0.0824; neighbours 3 Ni at 2.51 Å, 6 Hf at 3.11–3.12 Å
Volume 182.4 Å³ per formula unit, formation energy -0.694 eV/atom
Same arrangement of atoms: La3Au3Bi4, Tb3Cu3Sb4, La3Au3Sb4, Tm3Au3Sb4

---

MnC4NBr3
Space group P2_1 (No. 4), 18 atoms in the conventional cell
Cell: a = 7.376 Å, b = 6.607 Å, c = 7.491 Å, β = 115.99 °
Mn ×2 at 0.4977 0.0093 0.4982; neighbours 6 Br at 2.58–2.79 Å
C ×2 at 0.6772 0.7676 0.1463; neighbours 1 C at 1.47 Å, 1 N at 1.50 Å
C ×2 at 0.9734 0.7670 0.3663; neighbours 1 C at 1.51 Å, 1 N at 1.53 Å, 1 Br at 2.20 Å
C ×2 at 0.9278 0.7669 0.0499; neighbours 1 C at 1.49 Å, 1 N at 1.56 Å, 1 Br at 2.21 Å
C ×2 at 0.8585 0.8851 0.1780; neighbours 3 C at 1.47–1.51 Å, 1 N at 1.63 Å
Br ×2 at 0.7396 0.2596 0.8124; neighbours 1 C at 2.21 Å, 2 Mn at 2.76–2.79 Å
Br ×2 at 0.5561 0.2598 0.2646; neighbours 2 Mn at 2.58 Å
Br ×2 at 0.1781 0.2619 0.4372; neighbours 1 C at 2.20 Å, 2 Mn at 2.76 Å
N ×2 at 0.8565 0.6385 0.1818; neighbours 4 C at 1.50–1.63 Å
Volume 164.1 Å³ per formula unit, formation energy 1.054 eV/atom

---

Li7Co3Mn2O12
Space group P2/m (No. 10), 24 atoms in the conventional cell
Cell: a = 5.726 Å, b = 2.805 Å, c = 12.431 Å, β = 102.19 °
Li ×2 at 0.8362 0.0000 0.1750; neighbours 6 O at 1.91–2.22 Å
Li ×1 at 0.0000 0.5000 0.0000; neighbours 6 O at 2.04–2.10 Å
Li ×2 at 0.7031 0.5000 0.3597; neighbours 6 O at 1.89–2.47 Å
Li ×1 at 0.5000 0.0000 0.5000; neighbours 6 O at 2.00–2.17 Å
Li ×1 at 0.0000 0.0000 0.5000; neighbours 6 O at 2.03–2.05 Å
Mn ×2 at 0.3364 0.0000 0.1690; neighbours 6 O at 1.85–1.97 Å, 2 Mn at 2.80 Å
Co ×1 at 0.5000 0.5000 0.0000; neighbours 6 O at 1.92 Å
Co ×2 at 0.8340 0.5000 0.6632; neighbours 6 O at 1.81–2.06 Å
O ×2 at 0.1082 0.5000 0.1676; neighbours 2 Mn at 1.91 Å, 3 Li at 2.04–2.11 Å, 1 Co at 2.06 Å
O ×2 at 0.2754 0.0000 0.0070; neighbours 2 Co at 1.92 Å, 1 Mn at 1.97 Å, 3 Li at 2.10–2.22 Å
O ×2 at 0.9433 0.0000 0.3317; neighbours 2 Co at 1.89 Å, 4 Li at 1.91–2.05 Å
O ×2 at 0.7530 0.5000 0.5147; neighbours 1 Co at 1.81 Å, 5 Li at 1.89–2.03 Å
O ×2 at 0.6017 0.0000 0.6788; neighbours 1 Mn at 1.85 Å, 2 Co at 1.97 Å, 3 Li at 2.17–2.21 Å
O ×2 at 0.4378 0.5000 0.8423; neighbours 1 Co at 1.92 Å, 2 Mn at 1.93 Å, 3 Li at 2.08–2.47 Å
Volume 195.1 Å³ per formula unit, formation energy -1.867 eV/atom

---

LiMnP2O7
Space group P2_1/c (No. 14), 44 atoms in the conventional cell
Cell: a = 5.042 Å, b = 7.848 Å, c = 14.244 Å, β = 110.66 °
Li ×4 at 0.4890 0.3108 0.2147; neighbours 4 O at 1.95–2.05 Å
Mn ×4 at 0.1394 0.8525 0.8805; neighbours 6 O at 1.88–2.70 Å
P ×4 at 0.1939 0.2129 0.9782; neighbours 4 O at 1.50–1.59 Å
P ×4 at 0.9491 0.5260 0.1829; neighbours 4 O at 1.49–1.58 Å
O ×4 at 0.7644 0.9125 0.0966; neighbours 1 P at 1.52 Å, 1 Mn at 1.91 Å
O ×4 at 0.2861 0.0171 0.2766; neighbours 1 P at 1.49 Å, 1 Li at 1.95 Å, 1 Mn at 2.70 Å
O ×4 at 0.9302 0.6469 0.8323; neighbours 1 P at 1.53 Å, 1 Mn at 1.92 Å, 1 Li at 2.01 Å
O ×4 at 0.5534 0.7675 0.9267; neighbours 1 P at 1.50 Å, 1 Li at 2.04 Å, 1 Mn at 2.07 Å
O ×4 at 0.1921 0.6347 0.2521; neighbours 1 P at 1.53 Å, 1 Mn at 1.94 Å, 1 Li at 2.05 Å
O ×4 at 0.9211 0.3259 0.4977; neighbours 1 P at 1.53 Å, 1 Mn at 1.88 Å
O ×4 at 0.8481 0.6052 0.0737; neighbours 2 P at 1.58 Å
Volume 131.8 Å³ per formula unit, formation energy -2.443 eV/atom